Relaxed crystal structure (calculated, machine-learned potential, ±0.03 eV per atom)

### TlCr3S5
Space group C2/m (No. 12), 36 atoms in the conventional cell
Cell: a = 19.162 Å, b = 3.463 Å, c = 11.965 Å, β = 122.28 °
Tl ×4 at 0.7605 0.5000 0.6734; neighbours 8 S at 3.11–3.53 Å
Cr ×2 at 0.0000 0.5000 0.5000; neighbours 6 S at 2.37–2.44 Å
Cr ×2 at 0.0000 0.5000 0.0000; neighbours 6 S at 2.40 Å
Cr ×4 at 0.1645 0.0000 0.8882; neighbours 6 S at 2.35–2.45 Å
Cr ×4 at 0.9837 0.0000 0.7273; neighbours 6 S at 2.35–2.51 Å
S ×4 at 0.5774 0.5000 0.6513; neighbours 4 Cr at 2.37–2.41 Å, 1 Tl at 3.38 Å
S ×4 at 0.9060 0.5000 0.5788; neighbours 3 Cr at 2.35–2.44 Å, 3 Tl at 3.46–3.53 Å
S ×4 at 0.0756 0.5000 0.8921; neighbours 5 Cr at 2.40–2.51 Å
S ×4 at 0.7460 0.0000 0.8805; neighbours 3 Cr at 2.35 Å, 2 Tl at 3.15 Å
S ×4 at 0.9172 0.0000 0.8464; neighbours 3 Cr at 2.37–2.40 Å, 2 Tl at 3.11 Å
Volume 167.8 Å³ per formula unit, formation energy -7.75 eV per formula unit